Crystal structures (computed, ±1.2 kcal/mol per atom)

### NaAl2H8Cl4O8
Space group P1 (No. 1), 46 atoms in the conventional cell
Cell: a = 6.980 Å, b = 10.115 Å, c = 11.731 Å, α = 99.57 °, β = 99.67 °, γ = 92.60 °
Na ×1 at 0.1626 0.8795 0.8618; neighbours 1 O at 2.37 Å, 1 H at 2.46 Å, 3 Cl at 2.71–2.93 Å
Na ×1 at 0.1454 0.5043 0.2193; neighbours 1 O at 2.48 Å, 3 Cl at 2.79–2.86 Å
Al ×1 at 0.6731 0.3512 0.1276; neighbours 3 O at 1.83–1.90 Å, 2 Cl at 2.12 Å
Al ×1 at 0.5756 0.8064 0.7870; neighbours 3 O at 1.79–1.93 Å, 2 Cl at 2.13 Å
Al ×1 at 0.6783 0.6716 0.1335; neighbours 3 O at 1.83–1.90 Å, 2 Cl at 2.12–2.14 Å
Al ×1 at 0.4233 0.1363 0.7661; neighbours 2 O at 1.76–1.88 Å, 2 Cl at 2.08–2.12 Å
H ×1 at 0.1350 0.6646 0.9320; neighbours 1 Na at 2.46 Å
H ×1 at 0.3343 0.0107 0.0685
H ×1 at 0.3345 0.4750 0.8740
H ×1 at 0.6554 0.9224 0.5097; neighbours 1 H at 0.74 Å
H ×1 at 0.5944 0.8846 0.4549; neighbours 1 H at 0.74 Å
H ×1 at 0.1550 0.4525 0.4206
H ×1 at 0.7085 0.5320 0.4316
H ×1 at 0.7590 0.5932 0.4715
H ×1 at 0.6300 0.0563 0.2793; neighbours 1 H at 0.74 Å
H ×1 at 0.9243 0.9541 0.9981
H ×1 at 0.9177 0.0053 0.9589
H ×1 at 0.7207 0.0330 0.2600; neighbours 1 H at 0.74 Å
H ×1 at 0.0964 0.7035 0.9819
H ×1 at 0.3016 0.9537 0.0953
H ×1 at 0.2824 0.4314 0.9060
H ×1 at 0.1984 0.5232 0.4401
Cl ×1 at 0.9319 0.8054 0.1825; neighbours 1 Al at 2.12 Å
Cl ×1 at 0.4676 0.2322 0.6278; neighbours 1 Al at 2.08 Å
Cl ×1 at 0.8302 0.7786 0.7108; neighbours 1 Al at 2.13 Å, 1 Na at 2.71 Å
Cl ×1 at 0.3280 0.6711 0.7106; neighbours 1 Al at 2.13 Å, 1 Na at 2.93 Å
Cl ×1 at 0.4328 0.7050 0.2186; neighbours 1 Al at 2.14 Å, 1 Na at 2.79 Å
Cl ×1 at 0.9329 0.2503 0.1482; neighbours 1 Al at 2.12 Å, 1 Na at 2.83 Å
Cl ×1 at 0.4556 0.3296 0.2317; neighbours 1 Al at 2.13 Å, 1 Na at 2.86 Å
Cl ×1 at 0.1364 0.1332 0.8034; neighbours 1 Al at 2.12 Å, 1 Na at 2.77 Å
O ×1 at 0.1121 0.9045 0.5318; neighbours 1 O at 1.21 Å
O ×1 at 0.8724 0.2704 0.4668; neighbours 1 O at 1.21 Å
O ×1 at 0.5028 0.9723 0.7465; neighbours 1 O at 1.55 Å, 2 Al at 1.76–1.89 Å
O ×1 at 0.5590 0.7330 0.9955; neighbours 1 O at 1.32 Å, 1 Al at 1.90 Å
O ×1 at 0.6796 0.7243 0.9191; neighbours 1 O at 1.32 Å, 1 Al at 1.93 Å
O ×1 at 0.1792 0.1054 0.3504; neighbours 1 O at 1.21 Å
O ×1 at 0.5917 0.2379 0.8962; neighbours 1 O at 1.32 Å, 1 Al at 1.88 Å
O ×1 at 0.5203 0.2388 0.9938; neighbours 1 O at 1.32 Å, 1 Al at 1.90 Å
O ×1 at 0.7022 0.4999 0.0599; neighbours 1 O at 1.57 Å, 2 Al at 1.83 Å
O ×1 at 0.8550 0.4503 0.8064; neighbours 1 O at 1.21 Å
O ×1 at 0.9175 0.4385 0.7156; neighbours 1 O at 1.21 Å
O ×1 at 0.7883 0.5254 0.1953; neighbours 1 O at 1.57 Å, 2 Al at 1.89 Å, 1 Na at 2.48 Å
O ×1 at 0.0977 0.7952 0.4702; neighbours 1 O at 1.21 Å
O ×1 at 0.9048 0.1807 0.5218; neighbours 1 O at 1.21 Å
O ×1 at 0.4954 0.9489 0.8732; neighbours 1 O at 1.55 Å, 1 Al at 1.79 Å, 1 Na at 2.37 Å
O ×1 at 0.3007 0.0245 0.3460; neighbours 1 O at 1.21 Å
Volume 401.4 Å³ per formula unit, formation energy -405 kcal/mol

### MgMo2W2Te2Se4S2
Space group Cm (No. 8), 26 atoms in the conventional cell
Cell: a = 5.724 Å, b = 3.305 Å, c = 39.216 Å, β = 92.79 °
Mg ×2 at 0.3732 0.0000 0.6222; neighbours 1 S at 2.72 Å, 1 Se at 2.82 Å
Te ×2 at 0.9345 0.0000 0.2968; neighbours 3 W at 2.68 Å, 6 Te at 3.30 Å
Te ×2 at 0.9667 0.0000 0.3933; neighbours 3 W at 2.69 Å, 6 Te at 3.30 Å
Mo ×2 at 0.4705 0.0000 0.9007; neighbours 6 Se at 2.53 Å
Mo ×2 at 0.2461 0.5000 0.7365; neighbours 6 Se at 2.53 Å
W ×2 at 0.0036 0.0000 0.5140; neighbours 6 S at 2.43 Å
W ×2 at 0.2839 0.0000 0.3450; neighbours 6 Te at 2.68 Å, 6 W at 3.30 Å
Se ×2 at 0.3986 0.0000 0.6942; neighbours 3 Mo at 2.53 Å, 1 Mg at 2.82 Å
Se ×2 at 0.3179 0.5000 0.9430; neighbours 3 Mo at 2.53 Å
Se ×2 at 0.2897 0.5000 0.8585; neighbours 3 Mo at 2.53 Å
Se ×2 at 0.4269 0.0000 0.7788; neighbours 3 Mo at 2.53 Å
S ×2 at 0.3498 0.0000 0.5527; neighbours 3 W at 2.44 Å, 1 Mg at 2.72 Å
S ×2 at 0.3240 0.0000 0.4754; neighbours 3 W at 2.43 Å
Volume 370.5 Å³ per formula unit, formation energy -155 kcal/mol

### Au12Cd3In
Space group P-6m2 (No. 187), 16 atoms in the conventional cell
Cell: a = 5.791 Å, c = 9.518 Å
Cd ×1 at 0.0000 0.0000 0.0000; neighbours 12 Au at 2.90 Å
Cd ×2 at 0.6667 0.3333 0.7511; neighbours 12 Au at 2.90–2.92 Å
In ×1 at 0.3333 0.6667 0.5000; neighbours 12 Au at 2.90–2.91 Å
Au ×3 at 0.8340 0.1660 0.5000; neighbours 8 Au at 2.88–2.91 Å, 2 In at 2.90 Å, 2 Cd at 2.92 Å
Au ×3 at 0.4991 0.5009 0.0000; neighbours 8 Au at 2.88–2.91 Å, 4 Cd at 2.90 Å
Au ×6 at 0.6671 0.8335 0.7507; neighbours 8 Au at 2.89–2.91 Å, 3 Cd at 2.90 Å, 1 In at 2.91 Å
Volume 276.5 Å³ per formula unit, formation energy -57 kcal/mol

### Mn2F5
Space group P-1 (No. 2), 14 atoms in the conventional cell
Cell: a = 4.791 Å, b = 5.382 Å, c = 6.577 Å, α = 85.46 °, β = 72.90 °, γ = 86.98 °
Mn ×2 at 0.0968 0.3955 0.2266; neighbours 7 F at 2.08–2.35 Å
Mn ×2 at 0.3775 0.1366 0.7187; neighbours 6 F at 1.82–2.33 Å
F ×2 at 0.3721 0.0783 0.1897; neighbours 2 Mn at 1.82–2.09 Å
F ×2 at 0.1787 0.3494 0.5624; neighbours 3 Mn at 1.88–2.35 Å
F ×2 at 0.9867 0.7370 0.0401; neighbours 3 Mn at 2.09–2.25 Å
F ×2 at 0.2569 0.8681 0.6053; neighbours 3 Mn at 1.87–2.33 Å
F ×2 at 0.4655 0.5969 0.2027; neighbours 2 Mn at 1.83–2.08 Å
Volume 80.7 Å³ per formula unit, formation energy -453 kcal/mol